Reactions of CsF with fluorides of the 3d metals (computed, ±18 kJ/mol)

Fe: reaction 4 FeF2 + 7 CsF -> Cs7Fe4F15; energy per formula unit of product -229 kJ/mol. Co: reaction 4 CoF2 + 7 CsF -> Cs7Co4F15; energy per formula unit of product -240 kJ/mol. Ni: reaction 4 NiF2 + 7 CsF -> Cs7Ni4F15; energy per formula unit of product -249 kJ/mol.

Reactions of CsF with fluorides of group 13 (±0.04 eV)

element,reaction,energy per formula unit of product (eV),change in volume (%)
B,BF3 + CsF = CsBF4,-1.88,-3.8
Al,AlF3 + CsF = CsAlF4,-0.73,-1.4
Tl,TlF3 + CsF = CsTlF4,-0.74,13.4

Reactions of CsF with fluorides of the 3d metals (±1 kcal/mol)

| element | reaction | energy per formula unit of product (kcal/mol) |
| --- | --- | --- |
| Cr | CrF3 + CsF ⟶ CsCrF4 | -19 |
| Fe | FeF3 + CsF ⟶ CsFeF4 | -19 |
| Co | CoF3 + CsF ⟶ CsCoF4 | -23 |

Reactions of CoF3 with fluorides of the alkali metals (±7 kJ/mol)

element  reaction                energy per formula unit of product (kJ/mol)  change in volume (%)
Na       3 NaF + CoF3 → Na3CoF6  -81                                          -2.8
K        3 KF + CoF3 → K3CoF6    -113                                         -1.9
Rb       3 RbF + CoF3 → Rb3CoF6  -137                                         -3.5
Cs       3 CsF + CoF3 → Cs3CoF6  -155                                         -5.3

Reactions of CrO3 with oxides of the alkali metals (±7 kcal/mol)

| element | reaction | reaction energy per formula unit formed (kcal/mol) |
| --- | --- | --- |
| Li | Li2O + 4 CrO3 = Li2Cr4O13 | -53 |
| Na | Na2O + 4 CrO3 = Na2Cr4O13 | -87 |
| K | K2O + 4 CrO3 = K2Cr4O13 | -129 |
| Rb | Rb2O + 4 CrO3 = Rb2Cr4O13 | -138 |
| Cs | Cs2O + 4 CrO3 = Cs2Cr4O13 | -142 |

Reactions of CrF3 with fluorides of the alkali metals (±1 kcal/mol)

element,reaction,energy per formula unit of product (kcal/mol)
Li,LiF + CrF3 ⟶ LiCrF4,4
Na,NaF + CrF3 ⟶ NaCrF4,-8
K,KF + CrF3 ⟶ KCrF4,-14
Cs,CsF + CrF3 ⟶ CsCrF4,-19